# Relaxed crystal structures (calculated, ±0.03 eV per atom)

MgMn5O9F
Space group P1 (No. 1), 16 atoms in the conventional cell
Cell: a = 5.076 Å, b = 5.145 Å, c = 7.626 Å, α = 109.62 °, β = 103.43 °, γ = 97.88 °
Mg ×1 at 0.1058 0.2020 0.6982; neighbours 1 F at 2.00 Å, 5 O at 2.12–2.16 Å
Mn ×1 at 0.2063 0.4114 0.3924; neighbours 6 O at 1.87–2.04 Å
Mn ×1 at 0.9986 0.9652 0.0161; neighbours 5 O at 1.88–2.06 Å, 1 F at 2.27 Å
Mn ×1 at 0.6069 0.1979 0.2031; neighbours 6 O at 1.88–1.99 Å
Mn ×1 at 0.7841 0.5882 0.5951; neighbours 5 O at 1.88–2.05 Å, 1 F at 2.11 Å
Mn ×1 at 0.3898 0.8019 0.8030; neighbours 5 O at 1.90–2.13 Å, 1 F at 2.30 Å
O ×1 at 0.9439 0.3390 0.1537; neighbours 3 Mn at 1.87–1.95 Å
O ×1 at 0.5448 0.5538 0.3530; neighbours 3 Mn at 1.90–1.92 Å
O ×1 at 0.1373 0.7795 0.5638; neighbours 3 Mn at 1.93–2.04 Å, 1 Mg at 2.12 Å
O ×1 at 0.3247 0.1475 0.9576; neighbours 3 Mn at 1.90–2.00 Å, 1 Mg at 2.16 Å
O ×1 at 0.6479 0.8421 0.0416; neighbours 3 Mn at 1.88–1.91 Å
O ×1 at 0.3017 0.0695 0.2764; neighbours 3 Mn at 1.87–2.06 Å
O ×1 at 0.8853 0.2293 0.4350; neighbours 3 Mn at 1.92–2.05 Å, 1 Mg at 2.12 Å
O ×1 at 0.4329 0.4460 0.6446; neighbours 3 Mn at 1.90–2.00 Å, 1 Mg at 2.14 Å
O ×1 at 0.0141 0.6033 0.8315; neighbours 3 Mn at 1.88–2.13 Å, 1 Mg at 2.14 Å
F ×1 at 0.7682 0.0130 0.7399; neighbours 1 Mg at 2.00 Å, 3 Mn at 2.11–2.30 Å
Volume 177.3 Å³ per formula unit, formation energy -33.09 eV per formula unit

---

MgMn6O10F2
Space group P1 (No. 1), 19 atoms in the conventional cell
Cell: a = 4.880 Å, b = 4.949 Å, c = 8.557 Å, α = 89.13 °, β = 88.67 °, γ = 79.98 °
Mg ×1 at 0.4948 0.0314 0.6794; neighbours 5 O at 1.92–2.12 Å, 1 F at 1.95 Å
Mn ×1 at 0.0058 0.0002 0.0011; neighbours 5 O at 1.81–2.03 Å, 1 F at 1.90 Å, 1 Mn at 2.77 Å
Mn ×1 at 0.9982 0.9871 0.6782; neighbours 5 O at 1.79–1.95 Å, 1 F at 1.97 Å, 1 Mn at 2.77 Å
Mn ×1 at 0.9901 0.9925 0.3337; neighbours 4 O at 1.90–1.97 Å, 2 F at 2.09–2.27 Å
Mn ×1 at 0.4578 0.4588 0.1709; neighbours 5 O at 1.90–2.29 Å, 1 Mn at 2.81 Å
Mn ×1 at 0.5341 0.5262 0.8469; neighbours 5 O at 1.84–2.22 Å, 1 Mn at 2.81 Å
Mn ×1 at 0.5417 0.5364 0.4927; neighbours 5 O at 1.85–2.22 Å
O ×1 at 0.1797 0.1452 0.8343; neighbours 2 Mn at 1.84–1.87 Å, 1 Mg at 2.02 Å
O ×1 at 0.1654 0.1455 0.1618; neighbours 3 Mn at 1.81–2.29 Å
O ×1 at 0.2847 0.6773 0.0027; neighbours 3 Mn at 1.86–1.91 Å
O ×1 at 0.3203 0.7041 0.6708; neighbours 3 Mn at 1.92–1.96 Å, 1 Mg at 1.96 Å
O ×1 at 0.2911 0.6814 0.3387; neighbours 3 Mn at 1.87–1.94 Å
O ×1 at 0.6953 0.2983 0.0042; neighbours 3 Mn at 1.84–1.92 Å
O ×1 at 0.7151 0.3183 0.6710; neighbours 1 Mg at 1.92 Å, 3 Mn at 1.94–1.98 Å
O ×1 at 0.6981 0.3072 0.3337; neighbours 3 Mn at 1.85–1.92 Å
O ×1 at 0.8033 0.8444 0.8282; neighbours 3 Mn at 1.79–2.22 Å, 1 Mg at 2.08 Å
O ×1 at 0.8067 0.8537 0.5178; neighbours 3 Mn at 1.87–2.22 Å, 1 Mg at 2.12 Å
F ×1 at 0.2135 0.1714 0.5260; neighbours 1 Mg at 1.95 Å, 2 Mn at 1.97–2.27 Å
F ×1 at 0.8042 0.8204 0.1509; neighbours 2 Mn at 1.90–2.09 Å
Volume 203.5 Å³ per formula unit, formation energy -39.73 eV per formula unit

---

MgMn6O6F6
Space group Pm (No. 6), 19 atoms in the conventional cell
Cell: a = 4.903 Å, b = 8.951 Å, c = 5.114 Å, β = 99.01 °
Mg ×1 at 0.9471 0.0000 0.5526; neighbours 3 F at 1.91–2.00 Å, 3 O at 1.91–2.12 Å
Mn ×2 at 0.9935 0.6624 0.9347; neighbours 3 O at 1.87–1.97 Å, 2 F at 1.96–2.05 Å
Mn ×1 at 0.3870 0.0000 0.0346; neighbours 3 O at 1.97–2.14 Å, 3 F at 2.06–2.35 Å
Mn ×2 at 0.4353 0.8160 0.5467; neighbours 3 O at 1.81–1.96 Å, 3 F at 2.00–2.30 Å
Mn ×1 at 0.6253 0.5000 0.4097; neighbours 3 O at 2.05–2.09 Å, 2 F at 2.29 Å
O ×2 at 0.1730 0.1679 0.7852; neighbours 3 Mn at 1.91–2.14 Å, 1 Mg at 2.12 Å
O ×1 at 0.2706 0.0000 0.3868; neighbours 1 Mg at 1.91 Å, 3 Mn at 1.96–1.97 Å
O ×2 at 0.6639 0.6692 0.6948; neighbours 3 Mn at 1.81–2.09 Å
O ×1 at 0.8571 0.5000 0.1100; neighbours 3 Mn at 1.88–2.05 Å
F ×1 at 0.1449 0.5000 0.7142; neighbours 2 Mn at 2.05 Å
F ×2 at 0.2963 0.6685 0.2340; neighbours 3 Mn at 1.96–2.29 Å
F ×1 at 0.6833 0.0000 0.7904; neighbours 1 Mg at 1.91 Å, 3 Mn at 2.06–2.30 Å
F ×2 at 0.7165 0.1428 0.3125; neighbours 1 Mg at 2.00 Å, 2 Mn at 2.00–2.35 Å
Volume 221.7 Å³ per formula unit, formation energy -46.49 eV per formula unit

---

MgMn6O8F4
Space group P2/m (No. 10), 19 atoms in the conventional cell
Cell: a = 6.964 Å, b = 2.879 Å, c = 10.954 Å, β = 105.72 °
Mg ×1 at 0.0000 0.5000 0.0000; neighbours 2 F at 2.01 Å, 4 O at 2.07 Å
Mn ×2 at 0.6260 0.0000 0.7878; neighbours 4 O at 1.87–2.65 Å, 2 F at 2.01 Å
Mn ×1 at 0.5000 0.5000 0.5000; neighbours 2 O at 1.89 Å, 4 F at 1.97 Å
Mn ×2 at 0.1688 0.5000 0.8003; neighbours 5 O at 1.89–2.02 Å
Mn ×1 at 0.0000 0.0000 0.5000; neighbours 4 O at 1.90 Å, 2 F at 2.17 Å
O ×2 at 0.6154 0.5000 0.6771; neighbours 3 Mn at 1.87–1.89 Å
O ×2 at 0.3467 0.0000 0.8034; neighbours 3 Mn at 1.89–2.00 Å
O ×2 at 0.0209 0.0000 0.8678; neighbours 3 Mn at 2.02–2.65 Å, 2 Mg at 2.07 Å
O ×2 at 0.0316 0.5000 0.6173; neighbours 3 Mn at 1.90–1.97 Å
F ×2 at 0.3190 0.0000 0.5207; neighbours 3 Mn at 1.97–2.17 Å
F ×2 at 0.2957 0.5000 0.0803; neighbours 2 Mn at 2.01 Å, 1 Mg at 2.01 Å
Volume 211.4 Å³ per formula unit, formation energy -42.69 eV per formula unit

---

MgMn6O8F4
Space group P1 (No. 1), 19 atoms in the conventional cell
Cell: a = 4.844 Å, b = 5.441 Å, c = 7.747 Å, α = 83.80 °, β = 87.26 °, γ = 89.47 °
Mg ×1 at 0.0051 0.6655 0.8359; neighbours 4 O at 1.92–2.04 Å, 2 F at 1.92–2.04 Å
Mn ×1 at 0.4958 0.5099 0.0075; neighbours 4 O at 1.94–2.11 Å, 2 F at 2.03–2.12 Å
Mn ×1 at 0.5360 0.8379 0.6427; neighbours 4 O at 1.83–2.20 Å, 2 F at 1.98–2.24 Å
Mn ×1 at 0.4629 0.1617 0.3367; neighbours 4 O at 1.87–2.08 Å, 2 F at 1.91–2.27 Å
Mn ×1 at 0.9973 0.2889 0.6550; neighbours 4 O at 1.80–2.32 Å, 2 F at 1.99–2.09 Å
Mn ×1 at 0.9950 0.6797 0.3043; neighbours 4 O at 1.83–2.07 Å, 2 F at 1.93–2.40 Å
Mn ×1 at 0.9993 0.0442 0.0108; neighbours 4 O at 1.85–2.02 Å, 2 F at 1.99–2.27 Å
O ×1 at 0.8550 0.0159 0.7791; neighbours 3 Mn at 1.80–2.20 Å, 1 Mg at 2.04 Å
O ×1 at 0.8198 0.7103 0.0645; neighbours 1 Mg at 1.98 Å, 3 Mn at 2.01–2.07 Å
O ×1 at 0.6827 0.5215 0.7549; neighbours 1 Mg at 1.92 Å, 3 Mn at 1.98–2.14 Å
O ×1 at 0.6870 0.8743 0.4209; neighbours 3 Mn at 1.83–2.05 Å
O ×1 at 0.3156 0.1241 0.5651; neighbours 3 Mn at 1.87–1.94 Å
O ×1 at 0.3203 0.4784 0.2391; neighbours 3 Mn at 1.94–1.99 Å
O ×1 at 0.1676 0.9682 0.2198; neighbours 3 Mn at 1.83–2.08 Å
O ×1 at 0.1844 0.3436 0.9188; neighbours 3 Mn at 1.92–2.32 Å, 1 Mg at 2.00 Å
F ×1 at 0.8276 0.3793 0.4137; neighbours 3 Mn at 1.93–2.27 Å
F ×1 at 0.6602 0.1875 0.1155; neighbours 3 Mn at 1.91–2.03 Å
F ×1 at 0.3388 0.8378 0.8729; neighbours 1 Mg at 1.92 Å, 3 Mn at 1.98–2.27 Å
F ×1 at 0.1634 0.6213 0.5928; neighbours 3 Mn at 1.99–2.40 Å, 1 Mg at 2.04 Å
Volume 202.8 Å³ per formula unit, formation energy -42.65 eV per formula unit

---

MgMn6O4F8
Space group P1 (No. 1), 19 atoms in the conventional cell
Cell: a = 5.302 Å, b = 5.470 Å, c = 8.117 Å, α = 91.18 °, β = 94.25 °, γ = 101.42 °
Mg ×1 at 0.2248 0.5868 0.0778; neighbours 4 F at 1.89–2.05 Å, 1 O at 1.94 Å
Mn ×1 at 0.5790 0.3253 0.9309; neighbours 3 O at 2.02–2.14 Å, 2 F at 2.15–2.20 Å
Mn ×1 at 0.5366 0.8266 0.6931; neighbours 3 O at 1.81–1.96 Å, 2 F at 1.99–2.36 Å
Mn ×1 at 0.4967 0.1729 0.3314; neighbours 2 O at 1.86 Å, 4 F at 1.99–2.13 Å
Mn ×1 at 0.9172 0.3511 0.6409; neighbours 3 O at 2.08–2.26 Å, 4 F at 2.18–2.33 Å
Mn ×1 at 0.9368 0.8545 0.4077; neighbours 5 F at 2.06–2.20 Å, 1 O at 2.11 Å
Mn ×1 at 0.0216 0.0281 0.0083; neighbours 2 O at 2.01–2.23 Å, 4 F at 2.06–2.37 Å
O ×1 at 0.7579 0.0672 0.8252; neighbours 4 Mn at 1.84–2.26 Å
O ×1 at 0.6622 0.5480 0.7387; neighbours 3 Mn at 1.81–2.08 Å
O ×1 at 0.6572 0.0281 0.5066; neighbours 4 Mn at 1.87–2.22 Å
O ×1 at 0.3541 0.2920 0.1405; neighbours 3 Mn at 1.86–2.23 Å, 1 Mg at 1.94 Å
F ×1 at 0.7453 0.4883 0.3958; neighbours 3 Mn at 1.99–2.33 Å
F ×1 at 0.8706 0.6031 0.0654; neighbours 1 Mg at 1.89 Å, 2 Mn at 2.15–2.37 Å
F ×1 at 0.7833 0.0477 0.1993; neighbours 3 Mn at 2.08–2.20 Å
F ×1 at 0.1918 0.1946 0.4747; neighbours 3 Mn at 2.08–2.33 Å
F ×1 at 0.3056 0.8571 0.9278; neighbours 1 Mg at 1.94 Å, 2 Mn at 2.06–2.36 Å
F ×1 at 0.1825 0.6971 0.5885; neighbours 3 Mn at 1.99–2.19 Å
F ×1 at 0.2583 0.8299 0.2609; neighbours 1 Mg at 1.95 Å, 2 Mn at 2.09–2.17 Å
F ×1 at 0.1852 0.3786 0.8614; neighbours 1 Mg at 2.05 Å, 3 Mn at 2.18–2.33 Å
Volume 230.0 Å³ per formula unit, formation energy -49.36 eV per formula unit

---

MgMn6O10F2
Space group P-1 (No. 2), 19 atoms in the conventional cell
Cell: a = 4.981 Å, b = 5.553 Å, c = 7.305 Å, α = 82.03 °, β = 84.76 °, γ = 81.23 °
Mg ×1 at 0.0000 0.5000 0.0000; neighbours 6 O at 1.94–2.11 Å
Mn ×2 at 0.9378 0.1161 0.8086; neighbours 5 O at 1.88–2.05 Å
Mn ×1 at 0.0000 0.5000 0.5000; neighbours 4 O at 1.90–1.94 Å, 2 F at 2.27 Å
Mn ×1 at 0.5000 0.0000 0.5000; neighbours 4 O at 1.89–1.94 Å, 2 F at 2.17 Å
Mn ×2 at 0.5023 0.3378 0.1625; neighbours 5 O at 1.81–1.94 Å, 1 F at 1.93 Å, 1 Mn at 2.77 Å
O ×2 at 0.3708 0.0528 0.2606; neighbours 3 Mn at 1.83–2.05 Å
O ×2 at 0.3731 0.3599 0.9365; neighbours 2 Mn at 1.81–1.90 Å, 1 Mg at 1.94 Å
O ×2 at 0.1496 0.8271 0.9278; neighbours 3 Mn at 1.93–1.99 Å, 1 Mg at 2.05 Å
O ×2 at 0.1545 0.1744 0.5868; neighbours 3 Mn at 1.88–1.94 Å
O ×2 at 0.1679 0.5302 0.2491; neighbours 3 Mn at 1.94 Å, 1 Mg at 2.11 Å
F ×2 at 0.3389 0.6619 0.6055; neighbours 3 Mn at 1.93–2.27 Å
Volume 197.2 Å³ per formula unit, formation energy -40.95 eV per formula unit

---

MgMn12O14F10
Space group P1 (No. 1), 37 atoms in the conventional cell
Cell: a = 4.759 Å, b = 5.693 Å, c = 14.852 Å, α = 88.07 °, β = 86.10 °, γ = 86.75 °
Mg ×1 at 0.5343 0.0710 0.5924; neighbours 3 O at 1.90–2.04 Å, 3 F at 1.93–2.15 Å
Mn ×1 at 0.0125 0.3315 0.5915; neighbours 3 O at 1.92–2.28 Å, 3 F at 1.99–2.27 Å
Mn ×1 at 0.9917 0.8540 0.7585; neighbours 3 O at 1.80–2.08 Å, 3 F at 1.98–2.26 Å
Mn ×1 at 0.9950 0.1884 0.9240; neighbours 4 O at 1.80–2.44 Å, 2 F at 1.92–2.12 Å
Mn ×1 at 0.9281 0.1400 0.2487; neighbours 4 O at 1.79–2.38 Å, 2 F at 1.94–2.12 Å
Mn ×1 at 0.9595 0.7909 0.4123; neighbours 4 O at 1.96–2.27 Å, 1 F at 2.07 Å
Mn ×1 at 0.9597 0.8349 0.0833; neighbours 2 O at 2.01–2.10 Å, 4 F at 2.05–2.25 Å
Mn ×1 at 0.4611 0.3400 0.4005; neighbours 4 O at 1.77–1.96 Å, 2 F at 2.03 Å, 1 Mn at 2.76 Å
Mn ×1 at 0.4916 0.3431 0.0783; neighbours 3 O at 1.87–1.97 Å, 3 F at 2.02–2.17 Å
Mn ×1 at 0.5350 0.3469 0.7588; neighbours 4 O at 1.88–1.98 Å, 2 F at 2.10–2.24 Å, 1 Mn at 2.79 Å
Mn ×1 at 0.5020 0.6418 0.9058; neighbours 4 O at 1.82–1.94 Å, 2 F at 1.93–2.00 Å, 1 Mn at 2.79 Å
Mn ×1 at 0.4872 0.6130 0.5735; neighbours 3 O at 1.76–1.90 Å, 3 F at 2.09–2.21 Å
Mn ×1 at 0.5026 0.6259 0.2467; neighbours 4 O at 1.80–2.00 Å, 2 F at 1.99–2.04 Å, 1 Mn at 2.76 Å
O ×1 at 0.7870 0.1132 0.6955; neighbours 3 Mn at 1.96–2.21 Å, 1 Mg at 2.04 Å
O ×1 at 0.7243 0.1126 0.3543; neighbours 3 Mn at 1.79–2.27 Å
O ×1 at 0.7731 0.1411 0.0253; neighbours 3 Mn at 1.80–2.10 Å
O ×1 at 0.7554 0.8731 0.8585; neighbours 3 Mn at 1.80–2.44 Å
O ×1 at 0.7088 0.8229 0.5219; neighbours 2 Mn at 1.76–1.96 Å, 1 Mg at 1.90 Å
O ×1 at 0.7262 0.8523 0.2014; neighbours 3 Mn at 1.80–2.11 Å
O ×1 at 0.7399 0.4017 0.8590; neighbours 3 Mn at 1.85–1.95 Å
O ×1 at 0.6690 0.5791 0.3519; neighbours 3 Mn at 1.80–2.14 Å
O ×1 at 0.6986 0.3812 0.1871; neighbours 3 Mn at 1.85–1.97 Å
O ×1 at 0.2883 0.4079 0.9748; neighbours 3 Mn at 1.89–2.12 Å
O ×1 at 0.3028 0.6205 0.8062; neighbours 3 Mn at 1.82–2.08 Å
O ×1 at 0.3581 0.3601 0.6492; neighbours 3 Mn at 1.88–1.92 Å, 1 Mg at 1.99 Å
O ×1 at 0.2415 0.5546 0.4828; neighbours 4 Mn at 1.89–2.28 Å
O ×1 at 0.2482 0.3926 0.3080; neighbours 3 Mn at 1.77–2.38 Å
F ×1 at 0.7868 0.6013 0.6725; neighbours 4 Mn at 2.11–2.26 Å
F ×1 at 0.7085 0.3081 0.5067; neighbours 3 Mn at 1.99–2.21 Å, 1 Mg at 2.00 Å
F ×1 at 0.7090 0.6342 0.0135; neighbours 3 Mn at 1.93–2.17 Å
F ×1 at 0.2734 0.6139 0.1401; neighbours 3 Mn at 1.99–2.10 Å
F ×1 at 0.2201 0.1310 0.8137; neighbours 3 Mn at 1.92–2.18 Å
F ×1 at 0.2529 0.1079 0.4851; neighbours 2 Mn at 2.04–2.27 Å, 1 Mg at 2.15 Å
F ×1 at 0.2590 0.8683 0.6502; neighbours 1 Mg at 1.93 Å, 2 Mn at 1.98–2.09 Å
F ×1 at 0.2420 0.8873 0.9645; neighbours 3 Mn at 2.00–2.17 Å
F ×1 at 0.1902 0.1210 0.1429; neighbours 3 Mn at 1.94–2.25 Å
F ×1 at 0.2127 0.8736 0.2980; neighbours 3 Mn at 2.04–2.12 Å
Volume 400.6 Å³ per formula unit, formation energy -83.05 eV per formula unit